Relaxed crystal structure (computed, ±1.2 kcal/mol per atom)

### CaAl2H4Si6O16
Space group Pc (No. 7), 58 atoms in the conventional cell
Cell: a = 6.687 Å, b = 13.935 Å, c = 9.841 Å, β = 111.09 °
Ca ×2 at 0.3351 0.2096 0.2427; neighbours 4 O at 2.30–2.39 Å, 3 H at 2.53–2.58 Å
Al ×2 at 0.3810 0.9936 0.1668; neighbours 4 O at 1.70–1.78 Å
Al ×2 at 0.0008 0.3540 0.0396; neighbours 4 O at 1.70–1.80 Å
Si ×2 at 0.3681 0.4693 0.2543; neighbours 4 O at 1.60–1.63 Å
Si ×2 at 0.0398 0.3705 0.7229; neighbours 4 O at 1.58–1.62 Å
Si ×2 at 0.6744 0.9567 0.9786; neighbours 4 O at 1.59–1.63 Å
Si ×2 at 0.0434 0.8457 0.1917; neighbours 4 O at 1.58–1.63 Å
Si ×2 at 0.9683 0.1287 0.9828; neighbours 4 O at 1.60 Å
Si ×2 at 0.6561 0.5049 0.0733; neighbours 4 O at 1.58–1.62 Å
H ×2 at 0.6975 0.2963 0.2751
H ×2 at 0.3757 0.2806 0.4883; neighbours 1 Ca at 2.53 Å
H ×2 at 0.4013 0.2294 0.5127; neighbours 1 Ca at 2.55 Å
H ×2 at 0.7359 0.2541 0.3253; neighbours 1 Ca at 2.58 Å
O ×2 at 0.5688 0.4787 0.2023; neighbours 2 Si at 1.60 Å
O ×2 at 0.4532 0.4671 0.4292; neighbours 2 Si at 1.61 Å
O ×2 at 0.0646 0.3735 0.8889; neighbours 1 Si at 1.58 Å, 1 Al at 1.71 Å
O ×2 at 0.8666 0.8790 0.0363; neighbours 2 Si at 1.62 Å
O ×2 at 0.9353 0.8572 0.3143; neighbours 2 Si at 1.60–1.62 Å
O ×2 at 0.2549 0.9079 0.2312; neighbours 1 Si at 1.58 Å, 1 Al at 1.71 Å
O ×2 at 0.9816 0.2297 0.0669; neighbours 1 Si at 1.62 Å, 1 Al at 1.76 Å, 1 Ca at 2.39 Å
O ×2 at 0.7870 0.4157 0.0497; neighbours 1 Si at 1.58 Å, 1 Al at 1.70 Å
O ×2 at 0.5151 0.9463 0.0643; neighbours 1 Si at 1.59 Å, 1 Al at 1.70 Å
O ×2 at 0.2008 0.0845 0.0760; neighbours 1 Si at 1.62 Å, 1 Al at 1.76 Å, 1 Ca at 2.34 Å
O ×2 at 0.0924 0.2657 0.6744; neighbours 2 Si at 1.61 Å
O ×2 at 0.7748 0.0638 0.9931; neighbours 2 Si at 1.61 Å
O ×2 at 0.5416 0.0700 0.3091; neighbours 1 Si at 1.63 Å, 1 Al at 1.78 Å, 1 Ca at 2.34 Å
O ×2 at 0.7996 0.3989 0.6172; neighbours 2 Si at 1.62 Å
O ×2 at 0.2043 0.4438 0.6896; neighbours 2 Si at 1.60–1.62 Å
O ×2 at 0.2440 0.3686 0.1952; neighbours 1 Si at 1.63 Å, 1 Al at 1.80 Å, 1 Ca at 2.30 Å
Volume 427.8 Å³ per formula unit, formation energy -1865 kcal/mol